Zr6EI14, E = C, Si and Ge, space group Cmce (No. 64) (calculated, ±0.03 eV/atom)

compound: Zr6CI14, Zr6SiI14, Zr6GeI14
a (Å): 15.633, 15.919, 15.969
b (Å): 14.168, 14.207, 14.214
c (Å): 12.746, 12.897, 12.935
volume per formula unit (Å³): 705.8, 729.2, 734.0
E–Zr distance (Å): 2.28, 2.50, 2.54
formation energy (eV/atom): -1.138, -1.128, -1.105


Cu2AO4, A = Pr, Ho, Tm and Lu, space group C2/c (No. 15) (±3 kJ/mol per atom)

compound,a (Å),b (Å),c (Å),β (°),volume per formula unit (Å³),A–O distance (Å),formation energy from the elements (kJ/mol)
Cu2PrO4,7.991,9.681,5.728,133.4,80.5,2.42,-1271
Cu2HoO4,7.757,9.534,5.572,133.3,75.0,2.34,-1310
Cu2TmO4,7.711,9.500,5.542,133.2,74.0,2.32,-1310
Cu2LuO4,7.677,9.471,5.521,133.2,73.2,2.31,-1302